Crystal structure (calculated, from a machine-learned potential, ±0.7 kcal/mol per atom)

Ca2Co3O8
Space group P6_3mc (No. 186), 26 atoms in the conventional cell
Cell: a = 5.777 Å, c = 10.398 Å
Ca ×2; neighbours 6 O at 2.30–2.35 Å
Ca ×2; neighbours 4 O at 2.12–2.21 Å
Co ×6; neighbours 6 O at 1.84–1.95 Å
O ×6; neighbours 2 Co at 1.84 Å, 1 Ca at 2.30 Å
O ×6; neighbours 2 Co at 1.88 Å, 2 Ca at 2.12–2.35 Å
O ×2; neighbours 3 Co at 1.93 Å
O ×2; neighbours 3 Co at 1.95 Å, 1 Ca at 2.21 Å
Volume 150.3 Å³ per formula unit, formation energy −501 kcal/mol
Same arrangement of atoms: Ca2Ni3O8, Ca2Mn3O8, Ca2Cr3O8, Ca2Ti3O8